## Relaxed crystal structures (computed, machine-learned potential, ±3 kJ/mol per atom)

### Sc4OsCl4
Space group C2/c (No. 15), 36 atoms in the conventional cell
Cell: a = 11.315 Å, b = 11.174 Å, c = 6.121 Å, β = 90.82 °
Sc ×8 at 0.0777 0.1836 0.9849
Sc ×8 at 0.6818 0.4227 0.0140
Os ×4 at 0.0000 0.0102 0.2500
Cl ×8 at 0.8782 0.3047 0.8936
Cl ×8 at 0.8089 0.6140 0.8931
Volume 193.5 Å³ per formula unit, formation energy -1426 kJ/mol

### OsSe2Cl12
Space group Fdd2 (No. 43), 120 atoms in the conventional cell
Cell: a = 11.332 Å, b = 12.456 Å, c = 21.182 Å
Os ×8 at 0.7500 0.2500 0.1663
Se ×16 at 0.7412 0.9712 0.2483
Cl ×16 at 0.8845 0.3336 0.4204
Cl ×16 at 0.6208 0.9041 0.4944
Cl ×16 at 0.8799 0.0790 0.3403
Cl ×16 at 0.8707 0.3226 0.2448
Cl ×16 at 0.6209 0.6570 0.0724
Cl ×16 at 0.1179 0.1549 0.4148
Volume 373.7 Å³ per formula unit, formation energy -654 kJ/mol

### OsTeCl2
Space group F-43m (No. 216), 16 atoms in the conventional cell
Cell: a = 6.610 Å
Te ×4 at 0.7500 0.7500 0.7500
Os ×4 at 0.0000 0.5000 0.5000
Cl ×4 at 0.0000 0.5000 0.0000
Cl ×4 at 0.2500 0.2500 0.2500
Volume 72.2 Å³ per formula unit, formation energy 247 kJ/mol